Crystal structure (calculated, machine-learned potential, ±3 kJ/mol per atom)

RbBaPO4
Space group Pnma (No. 62), 28 atoms in the conventional cell
Cell: a = 7.768 Å, b = 5.694 Å, c = 9.997 Å
Rb ×4 at 0.6566 0.2500 0.5875; neighbours 11 O at 2.88–3.42 Å
Ba ×4 at 0.0064 0.7500 0.6935; neighbours 9 O at 2.72–3.06 Å
P ×4 at 0.2671 0.7500 0.0841; neighbours 4 O at 1.54 Å
O ×8 at 0.7972 0.4724 0.8435; neighbours 1 P at 1.54 Å, 2 Ba at 2.72–2.78 Å, 3 Rb at 2.93–3.14 Å
O ×4 at 0.4658 0.7500 0.0836; neighbours 1 P at 1.54 Å, 3 Ba at 2.79–3.06 Å, 2 Rb at 2.93–3.42 Å
O ×4 at 0.3002 0.2500 0.4384; neighbours 1 P at 1.55 Å, 2 Ba at 2.72–2.87 Å, 3 Rb at 2.88–3.14 Å
Volume 110.6 Å³ per formula unit, formation energy -2033 kJ/mol

* * *

Crystal structure (±0.03 eV per atom)

### BaP2S2O9
Space group P-1 (No. 2), 28 atoms in the conventional cell
Cell: a = 8.301 Å, b = 8.586 Å, c = 8.599 Å, α = 102.38 °, β = 107.79 °, γ = 114.93 °
Ba ×2 at 0.7889 0.0067 0.6425; neighbours 8 O at 2.51–3.37 Å, 1 S at 3.28 Å
P ×2 at 0.3194 0.6565 0.5642; neighbours 3 O at 1.50–1.63 Å, 1 S at 1.92 Å
P ×2 at 0.9752 0.2738 0.3499; neighbours 3 O at 1.49–1.59 Å, 1 S at 2.03 Å
S ×2 at 0.5343 0.6483 0.7226; neighbours 1 P at 1.92 Å, 1 Ba at 3.28 Å
S ×2 at 0.8799 0.0756 0.1113; neighbours 1 O at 1.56 Å, 1 P at 2.03 Å
O ×2 at 0.1649 0.4614 0.3886; neighbours 2 P at 1.58–1.63 Å
O ×2 at 0.3699 0.8094 0.4973; neighbours 1 P at 1.50 Å, 2 Ba at 2.70–2.83 Å
O ×2 at 0.8268 0.3453 0.3475; neighbours 2 P at 1.59–1.61 Å
O ×2 at 0.0049 0.1874 0.4808; neighbours 1 P at 1.49 Å, 2 Ba at 2.77–3.10 Å
O ×2 at 0.5799 0.7740 0.2391; neighbours 1 O at 1.21 Å, 1 Ba at 3.08 Å
O ×2 at 0.8815 0.1561 0.9656; neighbours 1 S at 1.56 Å, 1 Ba at 2.51 Å
O ×2 at 0.5332 0.1878 0.8447; neighbours 1 O at 1.21 Å
O ×2 at 0.1065 0.4565 0.8824; neighbours 1 O at 1.21 Å, 1 Ba at 3.29 Å
O ×2 at 0.2274 0.4099 0.9051; neighbours 1 O at 1.21 Å, 1 Ba at 3.37 Å
Volume 242.8 Å³ per formula unit, formation energy -19.73 eV per formula unit